# Crystal structures (calculated, ±0.05 eV per atom)

### GdCr4Al8
Space group I4/mmm (No. 139), 26 atoms in the conventional cell
Cell: a = 8.945 Å, c = 5.076 Å
Gd ×2 at 0.0000 0.0000 0.0000; neighbours 12 Al at 3.03–3.23 Å, 8 Cr at 3.41 Å
Al ×8 at 0.0000 0.2229 0.5000; neighbours 4 Cr at 2.58 Å, 6 Al at 2.74–2.87 Å, 2 Gd at 3.23 Å
Al ×8 at 0.0000 0.6613 0.0000; neighbours 4 Cr at 2.69 Å, 5 Al at 2.74–2.89 Å, 1 Gd at 3.03 Å
Cr ×8 at 0.7500 0.7500 0.2500; neighbours 2 Cr at 2.54 Å, 8 Al at 2.58–2.69 Å, 2 Gd at 3.41 Å
Volume 203.1 Å³ per formula unit, formation energy −2.87 eV per formula unit

### ZnFe2O4
Space group Cmcm (No. 63), 28 atoms in the conventional cell
Cell: a = 2.872 Å, b = 9.542 Å, c = 9.836 Å
Zn ×4 at 0.0000 0.6163 0.7500; neighbours 6 O at 2.04–2.24 Å
Fe ×8 at 0.5000 0.3692 0.9253; neighbours 6 O at 1.95–2.08 Å
O ×8 at 0.5000 0.7289 0.6139; neighbours 3 Fe at 2.00–2.08 Å, 2 Zn at 2.24 Å
O ×4 at 0.0000 0.5000 0.5000; neighbours 4 Fe at 2.04 Å
O ×4 at 0.5000 0.5362 0.2500; neighbours 2 Fe at 1.95 Å, 2 Zn at 2.04 Å
Volume 67.4 Å³ per formula unit, formation energy −11.59 eV per formula unit

### CaTi2P2O9
Space group Pnma (No. 62), 56 atoms in the conventional cell
Cell: a = 14.280 Å, b = 6.515 Å, c = 7.313 Å
Ca ×4 at 0.2811 0.2500 0.8888; neighbours 7 O at 2.36–2.75 Å
Ti ×4 at 0.3792 0.2500 0.3483; neighbours 6 O at 1.88–2.19 Å
Ti ×4 at 0.5000 0.0000 0.0000; neighbours 6 O at 2.02–2.08 Å
P ×4 at 0.4296 0.7500 0.3634; neighbours 4 O at 1.49–1.56 Å
P ×4 at 0.1881 0.2500 0.3784; neighbours 4 O at 1.53–1.54 Å
O ×8 at 0.8737 0.5561 0.6154; neighbours 1 P at 1.54 Å, 1 Ti at 2.02 Å, 1 Ca at 2.39 Å
O ×4 at 0.9758 0.7500 0.3301; neighbours 1 P at 1.56 Å, 2 Ti at 2.08 Å
O ×4 at 0.4347 0.2500 0.1157; neighbours 3 Ti at 1.88–2.06 Å, 1 Ca at 2.75 Å
O ×4 at 0.2474 0.2500 0.2046; neighbours 1 P at 1.53 Å, 1 Ti at 2.16 Å, 1 Ca at 2.36 Å
O ×8 at 0.8643 0.9358 0.1259; neighbours 1 P at 1.53 Å, 1 Ti at 2.07 Å, 1 Ca at 2.41 Å
O ×4 at 0.4933 0.2500 0.4986; neighbours 1 P at 1.49 Å, 1 Ti at 1.97 Å
O ×4 at 0.2402 0.7500 0.0356; neighbours 1 P at 1.54 Å, 1 Ti at 2.19 Å, 1 Ca at 2.60 Å
Volume 170.1 Å³ per formula unit, formation energy −42.39 eV per formula unit

### HgS2O7
Space group P2_1/c (No. 14), 40 atoms in the conventional cell
Cell: a = 5.142 Å, b = 12.857 Å, c = 9.457 Å, β = 120.30 °
Hg ×4 at 0.8526 0.6596 0.1707; neighbours 6 O at 2.26–2.39 Å
S ×4 at 0.3603 0.4806 0.1923; neighbours 4 O at 1.44–1.62 Å
S ×4 at 0.2569 0.8250 0.0908; neighbours 4 O at 1.44–1.62 Å
O ×4 at 0.6845 0.4431 0.3414; neighbours 2 S at 1.62 Å
O ×4 at 0.9704 0.8349 0.9421; neighbours 1 S at 1.44 Å, 1 Hg at 2.32 Å
O ×4 at 0.2407 0.7643 0.2155; neighbours 1 S at 1.45 Å, 1 Hg at 2.26 Å
O ×4 at 0.2269 0.3909 0.0883; neighbours 1 S at 1.44 Å, 1 Hg at 2.36 Å
O ×4 at 0.4436 0.5623 0.1179; neighbours 1 S at 1.44 Å, 1 Hg at 2.28 Å
O ×4 at 0.1958 0.5161 0.2694; neighbours 1 S at 1.44 Å, 1 Hg at 2.39 Å
O ×4 at 0.5082 0.7987 0.0701; neighbours 1 S at 1.44 Å, 1 Hg at 2.35 Å
Volume 135.0 Å³ per formula unit, formation energy −12.51 eV per formula unit

### LiMn2O2F3
Space group Cmcm (No. 63), 32 atoms in the conventional cell
Cell: a = 3.726 Å, b = 9.569 Å, c = 10.362 Å
Li ×4 at 0.0000 0.1668 0.2500; neighbours 4 F at 1.87–2.03 Å
Mn ×8 at 0.0000 0.1560 0.9418; neighbours 3 O at 1.89 Å, 3 F at 1.89–2.21 Å
O ×8 at 0.0000 0.3143 0.4480; neighbours 3 Mn at 1.89 Å
F ×4 at 0.0000 0.2483 0.7500; neighbours 2 Li at 2.03 Å, 2 Mn at 2.18 Å
F ×8 at 0.0000 0.0300 0.1209; neighbours 1 Li at 1.87 Å, 2 Mn at 1.89–2.21 Å
Volume 92.4 Å³ per formula unit, formation energy −20.39 eV per formula unit

### BaAs2O9
Space group P-1 (No. 2), 48 atoms in the conventional cell
Cell: a = 7.610 Å, b = 8.501 Å, c = 11.280 Å, α = 84.37 °, β = 80.81 °, γ = 75.33 °
Ba ×2 at 0.0072 0.0014 0.2682; neighbours 11 O at 2.69–3.19 Å
Ba ×2 at 0.9321 0.5100 0.2564; neighbours 10 O at 2.62–3.63 Å
As ×2 at 0.6286 0.2434 0.4882; neighbours 5 O at 1.64–1.94 Å
As ×2 at 0.2295 0.1707 0.4714; neighbours 4 O at 1.64–1.73 Å
As ×2 at 0.2372 0.7357 0.0111; neighbours 4 O at 1.64–1.77 Å
As ×2 at 0.2591 0.1952 0.0089; neighbours 4 O at 1.62–1.80 Å
O ×2 at 0.6095 0.5048 0.7312; neighbours 1 O at 1.19 Å, 1 Ba at 3.48 Å
O ×2 at 0.4512 0.4350 0.5026; neighbours 1 O at 1.47 Å, 1 As at 1.84 Å, 1 Ba at 3.63 Å
O ×2 at 0.7630 0.2885 0.3675; neighbours 1 As at 1.64 Å, 2 Ba at 2.65–2.87 Å
O ×2 at 0.6752 0.2356 0.6365; neighbours 1 As at 1.76 Å, 1 Ba at 3.00 Å
O ×2 at 0.4638 0.1505 0.4604; neighbours 2 As at 1.72 Å
O ×2 at 0.1671 0.2371 0.3393; neighbours 1 As at 1.64 Å, 2 Ba at 2.73–2.83 Å
O ×2 at 0.1164 0.2627 0.5925; neighbours 1 As at 1.65 Å, 2 Ba at 2.62–2.88 Å
O ×2 at 0.2090 0.9727 0.4994; neighbours 2 As at 1.72–1.94 Å, 2 Ba at 2.86–3.19 Å
O ×2 at 0.1304 0.7272 0.1489; neighbours 1 As at 1.64 Å, 2 Ba at 2.69–2.75 Å
O ×2 at 0.1996 0.9152 0.9303; neighbours 1 As at 1.68 Å, 1 Ba at 2.87 Å
O ×2 at 0.2072 0.5857 0.9293; neighbours 1 As at 1.72 Å, 1 Ba at 2.77 Å
O ×2 at 0.4702 0.6635 0.0316; neighbours 1 O at 1.46 Å, 1 As at 1.77 Å
O ×2 at 0.4077 0.2890 0.0715; neighbours 1 O at 1.46 Å, 1 As at 1.80 Å
O ×2 at 0.0579 0.2623 0.1003; neighbours 1 As at 1.70 Å, 2 Ba at 2.76–2.83 Å
O ×2 at 0.2658 0.2375 0.8649; neighbours 1 As at 1.62 Å, 1 Ba at 2.68 Å
O ×2 at 0.3227 0.9965 0.0655; neighbours 1 As at 1.72 Å, 1 Ba at 3.03 Å
O ×2 at 0.5999 0.0026 0.2581; neighbours 1 Ba at 3.12 Å
O ×2 at 0.4666 0.5988 0.2783; neighbours 1 O at 1.19 Å, 1 Ba at 3.40 Å
Volume 173.9 Å³ per formula unit, formation energy −13.49 eV per formula unit